Z12Pt7In (I4/mcm), Z = Ce, Pr, Nd and Ho (computed, from a machine-learned potential, ±0.05 eV/atom)

| compound | a (Å) | c (Å) | volume per formula unit (Å³) | Z–Pt distance (Å) | formation energy (eV/atom) |
| --- | --- | --- | --- | --- | --- |
| Ce12Pt7In | 12.012 | 14.408 | 519.7 | 2.82 | -0.884 |
| Pr12Pt7In | 11.948 | 14.467 | 516.4 | 2.82 | -0.895 |
| Nd12Pt7In | 11.862 | 14.445 | 508.1 | 2.82 | -0.910 |
| Ho12Pt7In | 11.383 | 14.356 | 465.0 | 2.78 | -1.016 |